# Polymorphs of LiCa3 (calculated, from a machine-learned potential, ±3 kJ/mol)

1) P6_3/m, 150.9 Å³ per formula unit, energy above the lowest 0.0 kJ/mol; a = 7.656 Å, c = 5.947 Å
   Li (0.667, 0.333, 0.250): 9 Ca at 3.29–3.70 Å
   Ca (0.346, 0.103, 0.750): 3 Li at 3.29–3.70 Å, 8 Ca at 3.79–4.08 Å
2) I4/mmm, 154.2 Å³ per formula unit, energy above the lowest 6.2 kJ/mol; a = 5.299 Å, c = 10.986 Å
   Li (0.000, 0.000, 0.000): 4 Ca at 3.75 Å
   Ca (0.000, 0.500, 0.250): 8 Ca at 3.75–3.82 Å
   Ca (0.000, 0.000, 0.500): 4 Li at 3.75 Å, 8 Ca at 3.82 Å

# Polymorphs of LiCaAs (±7 meV/atom)

A) F-43m, 72.9 Å³ per formula unit, relative energy 106 meV/atom; a = 6.632 Å
   Li (0.750, 0.250, 0.250): 4 As at 2.87 Å, 6 Ca at 3.32 Å
   Ca (0.750, 0.750, 0.250): 4 As at 2.87 Å, 6 Li at 3.32 Å
   As (0.000, 0.000, 0.000): 4 Li at 2.87 Å, 4 Ca at 2.87 Å

B) Pnma, 60.7 Å³ per formula unit, relative energy 0 meV/atom; a = 7.203 Å, b = 4.292 Å, c = 7.854 Å
   Li (0.149, 0.750, 0.931): 4 As at 2.60–2.75 Å, 6 Ca at 3.06–3.40 Å
   Ca (0.014, 0.750, 0.303): 6 As at 2.99–3.64 Å, 6 Li at 3.06–3.40 Å, 6 Ca at 3.69–4.29 Å
   As (0.269, 0.750, 0.603): 4 Li at 2.60–2.75 Å, 6 Ca at 2.99–3.64 Å

# Polymorphs of LiCaMg14

a) Amm2, 378.1 Å³ per formula unit, energy above the lowest 3 meV/atom; a = 10.414 Å, b = 6.407 Å, c = 11.335 Å
   Li: 8 Mg at 3.13–3.25 Å, 2 Ca at 3.21 Å
   Ca: 2 Li at 3.21 Å, 10 Mg at 3.25–3.30 Å
   Mg: 8 to 12 Mg at 3.13–3.30 Å, 0 to 1 Li at 3.13–3.25 Å, 0 to 2 Ca at 3.25–3.30 Å

b) P-6m2, 378.3 Å³ per formula unit, energy above the lowest 0 meV/atom; a = 6.497 Å, c = 10.349 Å
   Li: 12 Mg at 3.12–3.25 Å
   Ca: 12 Mg at 3.25–3.28 Å
   Mg: 10 to 12 Mg at 3.12–3.34 Å, 0 to 2 Ca at 3.25–3.28 Å, 0 to 2 Li at 3.12–3.25 Å

# Polymorphs of LiCaMg6 (±1.2 kcal/mol)

1) Amm2, 197.4 Å³ per formula unit, relative energy 1.0 kcal/mol; a = 5.223 Å, b = 6.464 Å, c = 11.697 Å
   Li (0.000, 0.500, 0.161): 8 Mg at 3.21–3.23 Å, 2 Ca at 3.24 Å
   Ca (0.000, 0.000, 0.174): 2 Li at 3.24 Å, 10 Mg at 3.25–3.35 Å
   Mg (0.000, 0.248, 0.424): 8 Mg at 3.17–3.29 Å, 1 Li at 3.21 Å, 2 Ca at 3.33–3.35 Å
   Mg (0.500, 0.744, 0.077): 8 Mg at 3.16–3.50 Å, 2 Li at 3.21 Å, 2 Ca at 3.29 Å
   Mg (0.500, 0.000, 0.340): 10 Mg at 3.19–3.50 Å, 2 Ca at 3.25 Å
   Mg (0.500, 0.500, 0.324): 2 Li at 3.23 Å, 10 Mg at 3.24–3.39 Å

2) Amm2, 197.4 Å³ per formula unit, relative energy 0.0 kcal/mol; a = 5.184 Å, b = 6.524 Å, c = 11.672 Å
   Li (0.500, 0.500, 0.157): 8 Mg at 3.14–3.27 Å, 2 Ca at 3.24 Å
   Ca (0.000, 0.500, 0.323): 2 Li at 3.24 Å, 10 Mg at 3.27–3.39 Å
   Mg (0.000, 0.749, 0.077): 8 Mg at 3.14–3.47 Å, 2 Li at 3.20 Å, 2 Ca at 3.30–3.39 Å
   Mg (0.000, 0.000, 0.339): 10 Mg at 3.21–3.47 Å, 2 Ca at 3.27 Å
   Mg (0.500, 0.246, 0.426): 1 Li at 3.14 Å, 8 Mg at 3.14–3.35 Å, 2 Ca at 3.30 Å
   Mg (0.500, 0.000, 0.175): 10 Mg at 3.22–3.35 Å, 2 Li at 3.27 Å